Polymorphs of La2TeO6 (calculated, ±1.4 kcal/mol)

A) R-3, 126.5 Å³ per formula unit, energy above the lowest 18.6 kcal/mol; a = 5.796 Å, c = 13.041 Å
   La: 12 O at 2.40–3.41 Å
   Te: 6 O at 1.91 Å
   O: 1 Te at 1.91 Å, 4 La at 2.40–3.41 Å

B) P2_12_12_1, 133.9 Å³ per formula unit, energy above the lowest 0.0 kcal/mol; a = 5.503 Å, b = 9.420 Å, c = 10.330 Å
   La: 7 to 9 O at 2.37–3.34 Å
   Te: 6 O at 1.90–1.95 Å
   O: 1 Te at 1.90–1.95 Å, 2 to 3 La at 2.37–3.34 Å